Relaxed crystal structure (computed, machine-learned potential, ±0.7 kcal/mol per atom)

AgBaTbS3
Space group C2/m (No. 12), 24 atoms in the conventional cell
Cell: a = 17.430 Å, b = 4.044 Å, c = 8.502 Å, β = 103.20 °
Ba ×4 at 0.6352 0.5000 0.5694; neighbours 7 S at 3.06–3.22 Å
Tb ×4 at 0.6636 0.5000 0.0817; neighbours 6 S at 2.75–2.78 Å
Ag ×4 at 0.5174 0.0000 0.2091; neighbours 5 S at 2.56–3.24 Å
S ×4 at 0.8265 0.5000 0.1329; neighbours 3 Tb at 2.75–2.77 Å, 2 Ba at 3.19 Å, 1 Ag at 3.24 Å
S ×4 at 0.6767 0.0000 0.3052; neighbours 1 Ag at 2.71 Å, 2 Tb at 2.75 Å, 3 Ba at 3.21–3.22 Å
S ×2 at 0.5000 0.0000 0.5000; neighbours 2 Ag at 2.56 Å, 4 Ba at 3.06 Å
S ×2 at 0.0000 0.0000 0.0000; neighbours 4 Ag at 2.66 Å, 2 Tb at 2.78 Å
Volume 145.9 Å³ per formula unit, formation energy -262 kcal/mol

Relaxed crystal structures (±0.05 eV/atom)

### AgBa3US6
Space group R-3c (No. 167), 66 atoms in the conventional cell
Cell: a = 12.157 Å, c = 13.856 Å
Ba ×18 at 0.7088 0.0421 0.4167
U ×6 at 0.0000 0.0000 0.5000
Ag ×6 at 0.0000 0.0000 0.2500
S ×36 at 0.0267 0.1856 0.3898
Volume 295.5 Å³ per formula unit, formation energy -1.931 eV/atom
Same arrangement of atoms: Sr3MgPtO6, Sr3HoRhO6, Ba3SmInS6, Sr3YRhO6

### BaAgSb
Space group P6_3/mmc (No. 194), 6 atoms in the conventional cell
Cell: a = 4.813 Å, c = 9.118 Å
Ba ×2 at 0.0000 0.0000 0.0000
Ag ×2 at 0.6667 0.3333 0.7500
Sb ×2 at 0.6667 0.3333 0.2500
Volume 91.4 Å³ per formula unit, formation energy -0.923 eV/atom
Same arrangement of atoms: CaAuAs, PrPdP, CaZnGe, CaCuAs

### Ba2AgSb
Space group Fm-3m (No. 225), 16 atoms in the conventional cell
Cell: a = 8.217 Å
Ba ×8 at 0.2500 0.7500 0.2500
Ag ×4 at 0.5000 0.5000 0.5000
Sb ×4 at 0.0000 0.5000 0.5000
Volume 138.7 Å³ per formula unit, formation energy -0.846 eV/atom
Same arrangement of atoms: Dy2ZnGa, Tm2OsZn, Gd2ZnHg

### AgBaYSe3
Space group Cmcm (No. 63), 24 atoms in the conventional cell
Cell: a = 4.231 Å, b = 14.026 Å, c = 10.624 Å
Ba ×4 at 0.5000 0.2508 0.2500
Y ×4 at 0.0000 0.0000 0.0000
Ag ×4 at 0.0000 0.4684 0.2500
Se ×8 at 0.5000 0.1374 0.5489
Se ×4 at 0.5000 0.4209 0.7500
Volume 157.6 Å³ per formula unit, formation energy -1.827 eV/atom